Relaxed crystal structure (computed, machine-learned potential, ±0.05 eV/atom)

### EuPt2Si
Space group Cmcm (No. 63), 16 atoms in the conventional cell
Cell: a = 4.140 Å, b = 17.797 Å, c = 4.156 Å
Eu ×4 at 0.0000 0.9017 0.2500; neighbours 10 Pt at 3.07–3.42 Å, 4 Si at 3.25 Å, 6 Eu at 4.07–4.16 Å
Si ×4 at 0.0000 0.6771 0.2500; neighbours 5 Pt at 2.32–2.46 Å, 4 Eu at 3.25 Å
Pt ×4 at 0.0000 0.5470 0.2500; neighbours 1 Si at 2.32 Å, 2 Pt at 2.67 Å, 6 Eu at 3.07–3.31 Å
Pt ×4 at 0.5000 0.7486 0.2500; neighbours 4 Si at 2.43–2.46 Å, 4 Pt at 2.93 Å, 4 Eu at 3.39–3.42 Å
Volume 76.5 Å³ per formula unit, formation energy -0.935 eV/atom

---

Relaxed crystal structure (±1.2 kcal/mol per atom)

### EuPtSn
Space group Pnma (No. 62), 12 atoms in the conventional cell
Cell: a = 7.492 Å, b = 4.651 Å, c = 7.897 Å
Eu ×4 at 0.9823 0.7500 0.6842; neighbours 6 Pt at 3.08–3.71 Å, 6 Sn at 3.28–3.44 Å, 6 Eu at 3.73–4.65 Å
Sn ×4 at 0.8361 0.7500 0.0755; neighbours 4 Pt at 2.71–2.77 Å, 6 Eu at 3.28–3.44 Å
Pt ×4 at 0.2052 0.7500 0.1042; neighbours 4 Sn at 2.71–2.77 Å, 6 Eu at 3.08–3.71 Å
Volume 68.8 Å³ per formula unit, formation energy −66 kcal/mol